Relaxed crystal structures (computed, ±0.03 eV/atom)

### KErW2O8
Space group C2/c (No. 15), 48 atoms in the conventional cell
Cell: a = 10.584 Å, b = 10.278 Å, c = 7.489 Å, β = 130.69 °
K ×4 at 0.5000 0.7010 0.2500
Er ×4 at 0.5000 0.7283 0.7500
W ×8 at 0.3031 1.0000 0.7638
O ×8 at 0.6908 0.9238 0.4443
O ×8 at 0.7750 0.1590 0.3759
O ×8 at 0.8752 0.9188 0.3130
O ×8 at 0.5233 0.1092 0.4700
Volume 154.4 Å³ per formula unit, formation energy −2.740 eV/atom

---

### Co2VP2NO12
Space group P2_1 (No. 4), 36 atoms in the conventional cell
Cell: a = 6.161 Å, b = 9.876 Å, c = 7.650 Å, β = 91.66 °
V ×2 at 0.5018 0.2233 0.2394
Co ×2 at 0.7405 0.4455 0.5553
Co ×2 at 0.2605 0.4617 0.5314
P ×2 at 0.0060 0.2237 0.3483
P ×2 at 0.5013 0.4341 0.8878
N ×2 at 0.0907 0.5931 0.1794
O ×2 at 0.7119 0.4029 0.7910
O ×2 at 0.3009 0.4058 0.7748
O ×2 at 0.9971 0.3325 0.4916
O ×2 at 0.0207 0.0823 0.4336
O ×2 at 0.9081 0.5559 0.1773
O ×2 at 0.2445 0.5745 0.2779
O ×2 at 0.4964 0.1148 0.4053
O ×2 at 0.5271 0.3808 0.4217
O ×2 at 0.5009 0.3673 0.0630
O ×2 at 0.8055 0.2328 0.2300
O ×2 at 0.2007 0.2540 0.2374
O ×2 at 0.5092 0.5939 0.9259
Volume 232.6 Å³ per formula unit, formation energy −1.676 eV/atom